## Reactions of Sm2Se3 with selenides of the alkaline earth metals (computed, ±20 kJ/mol)

Mg: reaction MgSe + Sm2Se3 = MgSm2Se4; reaction energy per formula unit formed 26 kJ/mol. Sr: reaction SrSe + Sm2Se3 = SrSm2Se4; reaction energy per formula unit formed 5 kJ/mol. Ba: reaction BaSe + Sm2Se3 = BaSm2Se4; reaction energy per formula unit formed -20 kJ/mol.

---

## Reactions of Na2Se with selenides of group 14 (±6 kcal/mol)

| element | reaction | energy per formula unit of product (kcal/mol) |
| --- | --- | --- |
| Si | SiSe2 + 2 Na2Se ⟶ Na4SiSe4 | -24 |
| Ge | GeSe2 + 2 Na2Se ⟶ Na4GeSe4 | -22 |
| Sn | SnSe2 + 2 Na2Se ⟶ Na4SnSe4 | -22 |